## Crystal structures (calculated, machine-learned potential, ±0.04 eV/atom)

KTh2V3O12
Space group C2/c (No. 15), 72 atoms in the conventional cell
Cell: a = 18.461 Å, b = 7.107 Å, c = 8.001 Å, β = 100.96 °
K ×4; neighbours 10 O at 2.74–3.47 Å
Th ×8; neighbours 9 O at 2.37–2.60 Å
V ×4; neighbours 4 O at 1.69–1.73 Å
V ×8; neighbours 4 O at 1.68–1.74 Å
O ×8; neighbours 1 V at 1.69 Å, 1 Th at 2.51 Å, 2 K at 2.92–3.06 Å
O ×8; neighbours 1 V at 1.73 Å, 2 Th at 2.47–2.59 Å, 1 K at 2.91 Å
O ×8; neighbours 1 V at 1.68 Å, 1 Th at 2.37 Å, 1 K at 2.74 Å
O ×8; neighbours 1 V at 1.69 Å, 1 Th at 2.38 Å, 1 K at 3.47 Å
O ×8; neighbours 1 V at 1.74 Å, 2 Th at 2.43 Å
O ×8; neighbours 1 V at 1.72 Å, 2 Th at 2.43–2.60 Å
Volume 257.6 Å³ per formula unit, formation energy −3.035 eV/atom

K6Ti2O7
Space group P2_1/c (No. 14), 30 atoms in the conventional cell
Cell: a = 6.533 Å, b = 9.221 Å, c = 11.245 Å, β = 123.41 °
K ×4; neighbours 6 O at 2.63–3.51 Å
K ×4; neighbours 6 O at 2.67–3.44 Å
K ×4; neighbours 6 O at 2.67–3.13 Å
Ti ×4; neighbours 4 O at 1.79–1.89 Å
O ×2; neighbours 2 Ti at 1.89 Å, 4 K at 2.89–2.92 Å
O ×4; neighbours 1 Ti at 1.81 Å, 6 K at 2.67–3.51 Å
O ×4; neighbours 1 Ti at 1.79 Å, 5 K at 2.63–3.13 Å
O ×4; neighbours 1 Ti at 1.79 Å, 5 K at 2.65–2.96 Å
Volume 282.7 Å³ per formula unit, formation energy −2.426 eV/atom

K4TiO4
Space group P-1 (No. 2), 18 atoms in the conventional cell
Cell: a = 6.339 Å, b = 6.397 Å, c = 9.465 Å, α = 72.34 °, β = 79.96 °, γ = 66.94 °
K ×2; neighbours 6 O at 2.66–3.27 Å
K ×2; neighbours 5 O at 2.65–2.92 Å
K ×2; neighbours 5 O at 2.63–2.81 Å
K ×2; neighbours 4 O at 2.59–2.67 Å
Ti ×2; neighbours 4 O at 1.83 Å
O ×2; neighbours 1 Ti at 1.84 Å, 5 K at 2.68–2.91 Å
O ×2; neighbours 1 Ti at 1.83 Å, 5 K at 2.63–2.83 Å
O ×2; neighbours 1 Ti at 1.83 Å, 5 K at 2.59–3.27 Å
O ×2; neighbours 1 Ti at 1.83 Å, 5 K at 2.63–2.75 Å
Volume 167.9 Å³ per formula unit, formation energy −2.284 eV/atom

K4TiO4
Space group Cmcm (No. 63), 36 atoms in the conventional cell
Cell: a = 9.643 Å, b = 9.833 Å, c = 7.055 Å
K ×8; neighbours 4 O at 2.57–2.61 Å
K ×8; neighbours 4 O at 2.70–2.80 Å
Ti ×4; neighbours 4 O at 1.83–1.85 Å
O ×8; neighbours 1 Ti at 1.83 Å, 4 K at 2.57–2.80 Å
O ×8; neighbours 1 Ti at 1.85 Å, 4 K at 2.61–2.70 Å
Volume 167.2 Å³ per formula unit, formation energy −2.203 eV/atom

K4TiO4
Space group P2_1/c (No. 14), 36 atoms in the conventional cell
Cell: a = 10.451 Å, b = 6.559 Å, c = 10.635 Å, β = 111.72 °
K ×4; neighbours 6 O at 2.68–3.22 Å
K ×4; neighbours 5 O at 2.60–2.88 Å
K ×4; neighbours 5 O at 2.57–3.52 Å
K ×4; neighbours 5 O at 2.69–2.92 Å
Ti ×4; neighbours 4 O at 1.81–1.84 Å
O ×4; neighbours 1 Ti at 1.81 Å, 5 K at 2.60–3.04 Å
O ×4; neighbours 1 Ti at 1.82 Å, 5 K at 2.57–3.22 Å
O ×4; neighbours 1 Ti at 1.84 Å, 6 K at 2.65–3.52 Å
O ×4; neighbours 1 Ti at 1.83 Å, 5 K at 2.59–2.92 Å
Volume 169.3 Å³ per formula unit, formation energy −2.275 eV/atom

KTi16O32
Space group P1 (No. 1), 49 atoms in the conventional cell
Cell: a = 8.416 Å, b = 8.427 Å, c = 10.276 Å, α = 112.11 °, β = 102.42 °, γ = 106.06 °
K ×1; neighbours 12 O at 2.95–3.43 Å
Ti ×1; neighbours 6 O at 1.89–2.02 Å
Ti ×1; neighbours 6 O at 1.91–1.99 Å
Ti ×1; neighbours 6 O at 1.88–2.05 Å
Ti ×1; neighbours 6 O at 1.89–2.05 Å
Ti ×1; neighbours 6 O at 1.90–2.03 Å
Ti ×1; neighbours 6 O at 1.91–2.02 Å
Ti ×1; neighbours 6 O at 1.88–2.07 Å
Ti ×1; neighbours 6 O at 1.93–2.05 Å, 1 Ti at 2.89 Å
Ti ×1; neighbours 6 O at 1.90–2.00 Å
Ti ×1; neighbours 6 O at 1.91–2.02 Å
Ti ×1; neighbours 6 O at 1.85–2.11 Å
Ti ×1; neighbours 6 O at 1.89–2.02 Å
Ti ×1; neighbours 6 O at 1.87–2.08 Å
Ti ×1; neighbours 6 O at 1.89–2.03 Å
Ti ×1; neighbours 6 O at 1.88–2.06 Å, 1 Ti at 2.89 Å
Ti ×1; neighbours 6 O at 1.89–2.06 Å
O ×1; neighbours 3 Ti at 1.89–2.07 Å
O ×1; neighbours 3 Ti at 1.90–1.99 Å
O ×1; neighbours 3 Ti at 1.90–2.01 Å
O ×1; neighbours 3 Ti at 1.91–2.00 Å, 1 K at 3.40 Å
O ×1; neighbours 3 Ti at 1.89–2.00 Å
O ×1; neighbours 3 Ti at 1.88–2.01 Å
O ×1; neighbours 3 Ti at 1.89–2.08 Å
O ×1; neighbours 3 Ti at 1.91–2.02 Å
O ×1; neighbours 3 Ti at 1.91–2.11 Å, 1 K at 3.00 Å
O ×1; neighbours 3 Ti at 1.92–2.05 Å, 1 K at 3.01 Å
O ×1; neighbours 3 Ti at 1.93–2.00 Å, 1 K at 3.39 Å
O ×1; neighbours 3 Ti at 1.91–2.02 Å
O ×1; neighbours 3 Ti at 1.88–2.01 Å
O ×1; neighbours 3 Ti at 1.90–2.04 Å
O ×1; neighbours 3 Ti at 1.92–2.05 Å, 1 K at 3.03 Å
O ×1; neighbours 3 Ti at 1.92–2.06 Å, 1 K at 3.02 Å
O ×1; neighbours 3 Ti at 1.89–2.05 Å, 1 K at 2.95 Å
O ×1; neighbours 3 Ti at 1.88–2.04 Å, 1 K at 2.97 Å
O ×1; neighbours 3 Ti at 1.89–2.02 Å
O ×1; neighbours 3 Ti at 1.91–2.00 Å
O ×1; neighbours 3 Ti at 1.91–2.01 Å, 1 K at 3.43 Å
O ×1; neighbours 3 Ti at 1.93–1.99 Å
O ×1; neighbours 3 Ti at 1.91–2.05 Å, 1 K at 3.01 Å
O ×1; neighbours 3 Ti at 1.91–2.03 Å
O ×1; neighbours 3 Ti at 1.93–2.03 Å, 1 K at 3.00 Å
O ×1; neighbours 3 Ti at 1.91–2.02 Å
O ×1; neighbours 3 Ti at 1.89–2.00 Å
O ×1; neighbours 3 Ti at 1.89–2.00 Å
O ×1; neighbours 3 Ti at 1.85–2.05 Å
O ×1; neighbours 3 Ti at 1.87–2.06 Å, 1 K at 3.43 Å
O ×1; neighbours 3 Ti at 1.90–2.00 Å
O ×1; neighbours 3 Ti at 1.89–2.02 Å
Volume 605.7 Å³ per formula unit, formation energy −3.202 eV/atom

K2TiO3
Space group Cmcm (No. 63), 24 atoms in the conventional cell
Cell: a = 9.988 Å, b = 6.906 Å, c = 5.438 Å
K ×8; neighbours 7 O at 2.69–3.17 Å
Ti ×4; neighbours 5 O at 1.75–1.95 Å
O ×4; neighbours 1 Ti at 1.75 Å, 6 K at 2.69–3.17 Å
O ×8; neighbours 2 Ti at 1.95 Å, 4 K at 2.70–2.80 Å
Volume 93.8 Å³ per formula unit, formation energy −2.653 eV/atom

K2Ti4O9
Space group C2/m (No. 12), 60 atoms in the conventional cell
Cell: a = 18.160 Å, b = 3.777 Å, c = 11.962 Å, β = 106.62 °
K ×4; neighbours 10 O at 2.76–3.25 Å
K ×4; neighbours 9 O at 2.66–3.52 Å
Ti ×4; neighbours 6 O at 1.74–2.24 Å
Ti ×4; neighbours 6 O at 1.76–2.20 Å
Ti ×4; neighbours 6 O at 1.71–2.32 Å
Ti ×4; neighbours 6 O at 1.78–2.17 Å
O ×4; neighbours 4 Ti at 1.95–2.32 Å, 1 K at 3.25 Å
O ×4; neighbours 4 Ti at 1.96–2.24 Å
O ×4; neighbours 3 Ti at 1.96–1.99 Å, 2 K at 3.25–3.30 Å
O ×4; neighbours 4 Ti at 1.95–2.20 Å
O ×4; neighbours 2 Ti at 1.76–2.06 Å, 2 K at 2.66 Å
O ×4; neighbours 1 Ti at 1.71 Å, 6 K at 2.94–3.10 Å
O ×4; neighbours 2 Ti at 1.87 Å, 2 K at 2.73 Å
O ×4; neighbours 2 Ti at 1.78–2.03 Å, 4 K at 2.76–3.52 Å
O ×4; neighbours 2 Ti at 1.74–2.00 Å, 2 K at 2.83 Å
Volume 196.6 Å³ per formula unit, formation energy −3.095 eV/atom


## Solid-state reactions, energies at 0 K

K2O + BeCl2 → 2 KCl + BeO
Formation energies (kcal/mol): K2O -83.7; BeCl2 -119.7; KCl -104.4; BeO -146.0.
ΔE = 2×(-104.4) + 1×(-146.0) − 1×(-83.7) − 1×(-119.7) ≈ -151 ± 2 kcal/mol

SrSe + CdI2 → SrI2 + CdSe
Formation energies (kcal/mol): SrSe -110; CdI2 -49; SrI2 -136; CdSe -35.
ΔE = 1×(-136) + 1×(-35) − 1×(-110) − 1×(-49) = -12 ± 3 kcal/mol

3 Na2Te + 2 GdCl3 → 6 NaCl + Gd2Te3
Formation energies (kcal/mol): Na2Te -76.8; GdCl3 -242.8; NaCl -98.7; Gd2Te3 -189.0.
ΔE = 6×(-98.7) + 1×(-189.0) − 3×(-76.8) − 2×(-242.8) ≈ -65 ± 12 kcal/mol

Cs2Te + CdO → Cs2O + CdTe
Formation energies (kcal/mol): Cs2Te -84.74; CdO -61.38; Cs2O -81.08; CdTe -24.51.
ΔE = 1×(-81.08) + 1×(-24.51) − 1×(-84.74) − 1×(-61.38) ≈ 41 ± 3 kcal/mol

Be3N2 + 2 ScCl3 → 3 BeCl2 + 2 ScN
Formation energies (kcal/mol): Be3N2 -143.6; ScCl3 -227.3; BeCl2 -119.7; ScN -98.5.
ΔE = 3×(-119.7) + 2×(-98.5) − 1×(-143.6) − 2×(-227.3) ≈ 42 ± 10 kcal/mol

2 AgCl + CdF2 → 2 AgF + CdCl2
Formation energies (kcal/mol): AgCl -30.5; CdF2 -168.6; AgF -48.8; CdCl2 -94.2.
ΔE = 2×(-48.8) + 1×(-94.2) − 2×(-30.5) − 1×(-168.6) ≈ 38 ± 1.2 kcal/mol


## K2O polymorphs (±1.9 kJ/mol)

A) C2/c, 87.3 Å³ per formula unit, energy above the lowest 29.5 kJ/mol
   K: 3 O at 2.64 Å
   O: 6 K at 2.64 Å
B) P4/mmm, 79.0 Å³ per formula unit, energy above the lowest 80.7 kJ/mol
   K: 2 O at 2.51 Å
   K: 4 O at 2.80 Å
   O: 6 K at 2.51–2.80 Å
C) P-62m, 57.8 Å³ per formula unit, energy above the lowest 12.6 kJ/mol
   K: 5 O at 2.85–2.95 Å
   K: 4 O at 2.60–2.76 Å
   O: 9 K at 2.60–2.95 Å
   O: 9 K at 2.76–2.85 Å
D) P4_2/nmc, 68.7 Å³ per formula unit, energy above the lowest 21.0 kJ/mol
   K: 4 O at 2.82 Å
   K: 4 O at 2.69 Å
   K: 2 O at 2.46 Å
   O: 7 K at 2.46–2.82 Å
E) Fm-3m, 63.9 Å³ per formula unit, energy above the lowest 0.0 kJ/mol
   K: 4 O at 2.75 Å
   O: 8 K at 2.75 Å
F) P6_3mc, 63.6 Å³ per formula unit, energy above the lowest 19.5 kJ/mol
   K: 3 O at 2.66 Å
   K: 4 O at 2.68–2.98 Å
   O: 7 K at 2.66–2.98 Å


## Crystal structures (±0.9 kcal/mol per atom)

### K3RuP5Se10
Space group P2_1/m (No. 11), 38 atoms in the conventional cell
Cell: a = 11.128 Å, b = 7.247 Å, c = 12.288 Å, β = 94.75 °
K ×2 at 0.4871 0.2500 0.8937
K ×2 at 0.6000 0.2500 0.4350
K ×2 at 0.9716 0.2500 0.8899
P ×2 at 0.7757 0.7500 0.9111
P ×4 at 0.9782 0.5199 0.5851
P ×2 at 0.3669 0.2500 0.2277
P ×2 at 0.2265 0.2500 0.5615
Ru ×2 at 0.1504 0.2500 0.3832
Se ×2 at 0.4135 0.2500 0.6226
Se ×2 at 0.4588 0.7500 0.8316
Se ×2 at 0.8807 0.2500 0.6187
Se ×4 at 0.7577 0.9993 0.0026
Se ×4 at 0.3158 0.4790 0.3313
Se ×4 at 0.1642 0.4921 0.6670
Se ×2 at 0.0594 0.2500 0.1818
Volume 493.7 Å³ per formula unit, formation energy -267 kcal/mol

---

### K3PS4
Space group Pnma (No. 62), 32 atoms in the conventional cell
Cell: a = 8.936 Å, b = 10.417 Å, c = 9.050 Å
K ×4 at 0.6461 0.2500 0.9168
K ×8 at 0.4496 0.4575 0.2967
P ×4 at 0.7212 0.2500 0.4804
S ×4 at 0.6972 0.2500 0.2561
S ×4 at 0.5141 0.2500 0.5790
S ×8 at 0.8336 0.4119 0.5411
Volume 210.6 Å³ per formula unit, formation energy -219 kcal/mol

---

### KSmP2S7
Space group P2_1/c (No. 14), 44 atoms in the conventional cell
Cell: a = 9.551 Å, b = 12.212 Å, c = 8.957 Å, β = 90.12 °
K ×4 at 0.1075 0.1935 0.6311
Sm ×4 at 0.3560 0.6421 0.1062
P ×4 at 0.2225 0.6008 0.4767
P ×4 at 0.6852 0.9625 0.6989
S ×4 at 0.8731 0.4454 0.7118
S ×4 at 0.5130 0.4415 0.1803
S ×4 at 0.8379 0.4756 0.0707
S ×4 at 0.5904 0.1689 0.0751
S ×4 at 0.3516 0.3040 0.8545
S ×4 at 0.7486 0.9450 0.9235
S ×4 at 0.8747 0.2075 0.8879
Volume 261.2 Å³ per formula unit, formation energy -272 kcal/mol

---

### KSnPS4
Space group P2_1/c (No. 14), 28 atoms in the conventional cell
Cell: a = 6.718 Å, b = 12.012 Å, c = 10.902 Å, β = 127.07 °
K ×4 at 0.6340 0.4011 0.8703
Sn ×4 at 0.0729 0.1312 0.8840
P ×4 at 0.9071 0.3391 0.6291
S ×4 at 0.0865 0.4526 0.8064
S ×4 at 0.7144 0.0778 0.9225
S ×4 at 0.6645 0.2479 0.6415
S ×4 at 0.1566 0.2353 0.6442
Volume 175.5 Å³ per formula unit, formation energy -120 kcal/mol

---

### KTaPS6
Space group P2_1/c (No. 14), 144 atoms in the conventional cell
Cell: a = 13.547 Å, b = 17.655 Å, c = 17.207 Å, β = 119.83 °
K ×4 at 0.6806 0.6767 0.0184
K ×4 at 0.0144 0.8755 0.9602
K ×4 at 0.3559 0.9876 0.8699
K ×4 at 0.7949 0.0736 0.4600
Ta ×4 at 0.1595 0.7840 0.7965
Ta ×4 at 0.9973 0.1192 0.7493
Ta ×4 at 0.6546 0.6178 0.3236
Ta ×4 at 0.4802 0.2845 0.2727
P ×4 at 0.6518 0.2064 0.9899
P ×4 at 0.4686 0.4525 0.1881
P ×4 at 0.7939 0.8920 0.0421
P ×4 at 0.9670 0.9485 0.6618
S ×4 at 0.6819 0.2469 0.3950
S ×4 at 0.7704 0.9637 0.8161
S ×4 at 0.6595 0.6149 0.8151
S ×4 at 0.1022 0.0233 0.7122
S ×4 at 0.4492 0.0234 0.5698
S ×4 at 0.3315 0.7841 0.4171
S ×4 at 0.1630 0.8415 0.2262
S ×4 at 0.6494 0.5528 0.4552
S ×4 at 0.2026 0.3090 0.5406
S ×4 at 0.0193 0.7782 0.1542
S ×4 at 0.8500 0.4776 0.1646
S ×4 at 0.5362 0.0498 0.2473
S ×4 at 0.6042 0.3865 0.2736
S ×4 at 0.7074 0.7711 0.7576
S ×4 at 0.4908 0.2145 0.1682
S ×4 at 0.2101 0.3457 0.3509
S ×4 at 0.0620 0.0441 0.9020
S ×4 at 0.0789 0.4070 0.9578
S ×4 at 0.4287 0.3339 0.8330
S ×4 at 0.7721 0.1504 0.2734
S ×4 at 0.0153 0.1325 0.2453
S ×4 at 0.7762 0.3693 0.5680
S ×4 at 0.0354 0.7933 0.3565
S ×4 at 0.4938 0.1609 0.9222
Volume 223.1 Å³ per formula unit, formation energy -179 kcal/mol

---

### K5ThP3S12
Space group P2_1/c (No. 14), 84 atoms in the conventional cell
Cell: a = 9.303 Å, b = 11.790 Å, c = 21.977 Å, β = 114.88 °
K ×4 at 0.9477 0.8980 0.0838
K ×4 at 0.7985 0.8666 0.4229
K ×4 at 0.7682 0.3942 0.0959
K ×4 at 0.4082 0.3965 0.7509
K ×4 at 0.1227 0.8466 0.7425
Th ×4 at 0.4753 0.8524 0.0811
P ×4 at 0.5215 0.8413 0.9182
P ×4 at 0.1585 0.1601 0.7608
P ×4 at 0.2038 0.6795 0.0794
S ×4 at 0.3554 0.0602 0.7820
S ×4 at 0.3052 0.4479 0.5832
S ×4 at 0.6196 0.7470 0.0038
S ×4 at 0.3531 0.5606 0.4320
S ×4 at 0.3097 0.7826 0.1616
S ×4 at 0.0237 0.5921 0.0825
S ×4 at 0.4423 0.7401 0.8386
S ×4 at 0.7591 0.7297 0.1586
S ×4 at 0.0919 0.2511 0.6761
S ×4 at 0.0281 0.5719 0.7397
S ×4 at 0.6109 0.0931 0.4255
S ×4 at 0.8619 0.2108 0.0005
Volume 546.7 Å³ per formula unit, formation energy -579 kcal/mol


## KJP4O12 (P2_1), J = La, Ce, Pr, Nd, Eu and Gd (±3 kJ/mol per atom)

- KLaP4O12: a 7.280 Å, b 8.511 Å, c 8.061 Å, β 92.1 °, J–O distance 2.42 Å, formation energy from the elements -4841 kJ/mol
- KCeP4O12: a 7.257 Å, b 8.456 Å, c 8.016 Å, β 92.1 °, J–O distance 2.39 Å, formation energy from the elements -4834 kJ/mol
- KPrP4O12: a 7.250 Å, b 8.427 Å, c 7.993 Å, β 92.0 °, J–O distance 2.38 Å, formation energy from the elements -4819 kJ/mol
- KNdP4O12: a 7.243 Å, b 8.400 Å, c 7.965 Å, β 92.0 °, J–O distance 2.36 Å, formation energy from the elements -4823 kJ/mol
- KEuP4O12: a 7.219 Å, b 8.333 Å, c 7.908 Å, β 91.9 °, J–O distance 2.32 Å, formation energy from the elements -4732 kJ/mol
- KGdP4O12: a 7.212 Å, b 8.310 Å, c 7.884 Å, β 91.8 °, J–O distance 2.31 Å, formation energy from the elements -4825 kJ/mol


## Crystal structure (±0.03 eV/atom)

KMgPO4
Space group P2_1/c (No. 14), 56 atoms in the conventional cell
Cell: a = 8.475 Å, b = 5.059 Å, c = 18.993 Å, β = 91.76 °
K ×4 at 0.4776 0.7791 0.8393
K ×4 at 0.0056 0.2125 0.0931
Mg ×4 at 0.3177 0.7748 0.0285
Mg ×4 at 0.1574 0.2740 0.2671
P ×4 at 0.2963 0.2469 0.4351
P ×4 at 0.7957 0.2030 0.3131
O ×4 at 0.3302 0.5349 0.2247
O ×4 at 0.7804 0.8277 0.1354
O ×4 at 0.7216 0.0518 0.5533
O ×4 at 0.5281 0.8194 0.0654
O ×4 at 0.9516 0.0908 0.2830
O ×4 at 0.2176 0.4001 0.4947
O ×4 at 0.2247 0.9974 0.2025
O ×4 at 0.1973 0.8404 0.6071
Volume 101.7 Å³ per formula unit, formation energy -2.854 eV/atom